Crystal structure (computed, ±0.7 kcal/mol per atom)

Cd2CuGaS4
Space group Cm (No. 8), 16 atoms in the conventional cell
Cell: a = 14.561 Å, b = 3.905 Å, c = 6.814 Å, β = 116.77 °
Cd ×2 at 0.4996 0.5000 0.3512
Cd ×2 at 0.4927 0.0000 0.8177
Ga ×2 at 0.2491 0.5000 0.3965
Cu ×2 at 0.2535 0.0000 0.9338
S ×2 at 0.0760 0.0000 0.7510
S ×2 at 0.0734 0.5000 0.2352
S ×2 at 0.3081 0.5000 0.1411
S ×2 at 0.2973 0.0000 0.6235
Volume 173.0 Å³ per formula unit, formation energy -133 kcal/mol